# Relaxed crystal structures (calculated, ±1.2 kcal/mol per atom)

La2HfS5
Space group Pnma (No. 62), 32 atoms in the conventional cell
Cell: a = 11.386 Å, b = 8.196 Å, c = 7.342 Å
La ×8 at 0.6703 0.9981 0.5625; neighbours 9 S at 2.88–3.35 Å
Hf ×4 at 0.5093 0.7500 0.0708; neighbours 7 S at 2.55–2.70 Å
S ×8 at 0.4291 0.5348 0.8210; neighbours 2 Hf at 2.56–2.70 Å, 3 La at 3.05–3.35 Å
S ×4 at 0.6931 0.7500 0.8637; neighbours 1 Hf at 2.59 Å, 4 La at 2.97–3.02 Å
S ×4 at 0.5056 0.7500 0.4387; neighbours 1 Hf at 2.70 Å, 4 La at 2.88–2.91 Å
S ×4 at 0.2921 0.7500 0.1559; neighbours 1 Hf at 2.55 Å, 4 La at 2.94 Å
Volume 171.3 Å³ per formula unit, formation energy -422 kcal/mol

HoRh2Cd
Space group Fm-3m (No. 225), 16 atoms in the conventional cell
Cell: a = 6.523 Å
Ho ×4 at 0.0000 0.0000 0.0000; neighbours 8 Rh at 2.82 Å, 6 Cd at 3.26 Å, 12 Ho at 4.61 Å
Cd ×4 at 0.5000 0.5000 0.5000; neighbours 8 Rh at 2.82 Å, 6 Ho at 3.26 Å
Rh ×8 at 0.7500 0.2500 0.7500; neighbours 4 Ho at 2.82 Å, 4 Cd at 2.82 Å, 6 Rh at 3.26 Å
Volume 69.4 Å³ per formula unit, formation energy -57 kcal/mol
Same arrangement of atoms: LiYbPd2, TmHfRu2, MgErRh2

K5Sb4
Space group C2/m (No. 12), 18 atoms in the conventional cell
Cell: a = 12.223 Å, b = 5.417 Å, c = 11.203 Å, β = 112.04 °
K ×4 at 0.3986 0.5000 0.1082; neighbours 7 Sb at 3.57–3.71 Å, 8 K at 4.05–4.60 Å
K ×4 at 0.2468 0.0000 0.3344; neighbours 6 Sb at 3.64–3.71 Å, 9 K at 4.01–4.60 Å
K ×2 at 0.5004 0.5009 0.5002; neighbours 4 Sb at 3.50 Å, 8 K at 4.00–4.09 Å
Sb ×4 at 0.5445 0.0000 0.3249; neighbours 1 Sb at 2.80 Å, 8 K at 3.50–3.71 Å
Sb ×4 at 0.1067 0.5000 0.1085; neighbours 2 Sb at 2.80–2.82 Å, 7 K at 3.57–3.71 Å
Volume 343.8 Å³ per formula unit, formation energy -104 kcal/mol